Bond lengths by coordination number (computed, from a machine-learned potential)

bond,neighbours,"average length, median (Å)","average length, middle 80% (Å)",crystals,example
Mg–Cl,6,2.48,2.45–2.50,31,Na3Mg2Cl7
Ca–Cl,6,2.70,2.66–2.75,22,TlCaCl3
Sr–Cl,6,2.85,2.81–2.90,12,CsSrCl3
Ba–Cl,6,3.12,3.09–3.13,5,Ba2Y7Cl25

---

Crystal structures (±0.03 eV/atom)

MnCl2
Space group R-3m (No. 166), 9 atoms in the conventional cell
Cell: a = 3.690 Å, c = 17.421 Å
Mn ×3 at 0.3333 0.6667 0.6667; neighbours 6 Cl at 2.54 Å
Cl ×6 at 0.0000 0.0000 0.7457; neighbours 3 Mn at 2.54 Å
Volume 68.5 Å³ per formula unit, formation energy -1.707 eV/atom

MnNCl3
Space group Pm-3m (No. 221), 5 atoms in the conventional cell
Cell: a = 4.724 Å
Mn ×1 at 0.5000 0.5000 0.5000; neighbours 6 Cl at 2.36 Å
N ×1 at 0.0000 0.0000 0.0000
Cl ×3 at 0.5000 0.0000 0.5000; neighbours 2 Mn at 2.36 Å
Volume 105.4 Å³ per formula unit, formation energy 0.130 eV/atom

---

Bond lengths by coordination number

| bond | neighbours | average length, median (Å) | average length, middle 80% (Å) | crystals | example |
| --- | --- | --- | --- | --- | --- |
| Mn–Cl | 6 | 2.53 | 2.28–2.56 | 41 | KMnCl3 |
| Tc–Cl | 6 | 2.35 | 2.27–2.36 | 7 | TcCl6O6 |
| Re–Cl | 6 | 2.35 | 2.27–2.37 | 23 | ReH22C4N8S4Cl8O3 |

---

Crystal structures (±0.03 eV per atom)

Na2Mn3Cl8
Space group R-3m (No. 166), 39 atoms in the conventional cell
Cell: a = 7.393 Å, c = 19.456 Å
Na ×6 at 0.3333 0.6667 0.8247
Mn ×9 at 0.8333 0.6667 0.6667
Cl ×6 at 0.6667 0.3333 0.7388
Cl ×18 at 0.1589 0.8411 0.7401
Volume 307.0 Å³ per formula unit, formation energy -23.96 eV per formula unit

---

NaMnCl3
Space group R-3 (No. 148), 30 atoms in the conventional cell
Cell: a = 6.558 Å, c = 18.450 Å
Na ×6 at 0.0000 0.0000 0.1462
Mn ×6 at 0.3333 0.6667 0.0075
Cl ×18 at 0.9885 0.6286 0.0781
Volume 114.5 Å³ per formula unit, formation energy -9.40 eV per formula unit

---

MnClO3
Space group Cmc2_1 (No. 36), 20 atoms in the conventional cell
Cell: a = 7.023 Å, b = 9.994 Å, c = 4.943 Å
Mn ×4 at 0.0000 0.6708 0.0910
Cl ×4 at 0.0000 0.8723 0.2151
O ×8 at 0.6853 0.1024 0.2087
O ×4 at 0.0000 0.6685 0.7706
Volume 86.7 Å³ per formula unit, formation energy -4.08 eV per formula unit

---

MnCl2O2
Space group P1 (No. 1), 5 atoms in the conventional cell
Cell: a = 4.576 Å, b = 4.727 Å, c = 5.707 Å, α = 113.27 °, β = 103.71 °, γ = 90.54 °
Mn ×1 at 0.9999 0.8404 0.9998
Cl ×1 at 0.2814 0.7006 0.2767
Cl ×1 at 0.7184 0.4309 0.7237
O ×1 at 0.7982 0.0812 0.1441
O ×1 at 0.2022 0.9469 0.8557
Volume 109.5 Å³ per formula unit, formation energy -4.13 eV per formula unit

---

Mn8Cl3O10
Space group I422 (No. 97), 84 atoms in the conventional cell
Cell: a = 9.276 Å, c = 12.990 Å
Mn ×2 at 0.0000 0.0000 0.5000
Mn ×2 at 0.0000 0.0000 0.0000
Mn ×4 at 0.0000 0.5000 0.7500
Mn ×16 at 0.6710 0.3197 0.6759
Mn ×8 at 0.0000 0.3515 0.0000
Cl ×8 at 0.6974 0.6974 0.0000
Cl ×4 at 0.0000 0.0000 0.6972
O ×16 at 0.2010 0.0049 0.8995
O ×8 at 0.3523 0.8523 0.7500
O ×8 at 0.8386 0.3386 0.7500
O ×8 at 0.5000 0.0000 0.5969
Volume 279.4 Å³ per formula unit, formation energy -41.17 eV per formula unit

---

RbMnCl3O2
Space group P-1 (No. 2), 14 atoms in the conventional cell
Cell: a = 6.501 Å, b = 6.641 Å, c = 8.725 Å, α = 81.40 °, β = 70.93 °, γ = 72.97 °
Rb ×2 at 0.9326 0.8379 0.8105
Mn ×2 at 0.3456 0.2704 0.6875
Cl ×2 at 0.3934 0.9595 0.8241
Cl ×2 at 0.9635 0.3316 0.8395
Cl ×2 at 0.7225 0.1778 0.5556
O ×2 at 0.3630 0.4663 0.7629
O ×2 at 0.7203 0.6974 0.4747
Volume 169.9 Å³ per formula unit, formation energy -8.61 eV per formula unit

---

RbMnCl3O2
Space group Pcca (No. 54), 28 atoms in the conventional cell
Cell: a = 8.920 Å, b = 6.616 Å, c = 11.096 Å
Rb ×4 at 0.2500 0.0000 0.8793
Mn ×4 at 0.0000 0.5536 0.7500
Cl ×8 at 0.0912 0.7784 0.6150
Cl ×4 at 0.2500 0.5000 0.8587
O ×8 at 0.0335 0.2682 0.6990
Volume 163.7 Å³ per formula unit, formation energy -9.02 eV per formula unit

---

YMn3Se2ClO8
Space group Pmn2_1 (No. 31), 30 atoms in the conventional cell
Cell: a = 9.601 Å, b = 7.134 Å, c = 6.372 Å
Y ×2 at 0.5000 0.2271 0.0027
Mn ×4 at 0.7915 0.4709 0.2071
Mn ×2 at 0.0000 0.3051 0.5830
Se ×4 at 0.6899 0.0824 0.5007
Cl ×2 at 0.0000 0.3538 0.9918
O ×4 at 0.6375 0.4887 0.9987
O ×4 at 0.6331 0.9249 0.0066
O ×4 at 0.6625 0.2255 0.2921
O ×4 at 0.1559 0.7723 0.2048
Volume 218.2 Å³ per formula unit, formation energy -29.55 eV per formula unit